## Ge2Bi2Te5 polymorphs (computed, machine-learned potential, ±1.4 kcal/mol)

A) P-3m1, 270.7 Å³ per formula unit, energy above the lowest 0.0 kcal/mol
   Ge: 6 Te at 2.95–2.99 Å
   Bi: 6 Te at 3.04–3.25 Å
   Te: 0 to 3 Bi at 3.04–3.25 Å, 0 to 6 Ge at 2.95–2.99 Å

B) R3m, 274.0 Å³ per formula unit, energy above the lowest 2.3 kcal/mol
   Ge: 3 Te at 2.82 Å
   Bi: 6 Te at 3.03–3.26 Å
   Te: 0 to 6 Bi at 3.03–3.26 Å, 0 to 3 Ge at 2.82 Å

* * *

## Ge2N2O polymorphs (±3 kJ/mol)

A) Imm2, 68.1 Å³ per formula unit, relative energy 13.9 kJ/mol
   Ge: 1 O at 1.75 Å, 3 N at 1.82–1.84 Å
   N: 3 Ge at 1.82–1.84 Å
   O: 2 Ge at 1.75 Å

B) I4_1/amd, 51.0 Å³ per formula unit, relative energy 30.2 kJ/mol
   Ge: 0 to 2 O at 1.90 Å, 4 N at 1.86–1.99 Å, 0 to 4 Ge at 2.87 Å
   N: 4 Ge at 1.86–1.99 Å
   O: 3 Ge at 1.90 Å

C) Cmc2_1, 68.2 Å³ per formula unit, relative energy 0.0 kJ/mol
   Ge: 1 O at 1.75 Å, 3 N at 1.82 Å
   N: 3 Ge at 1.82 Å
   O: 2 Ge at 1.75 Å

D) C2/m, 50.6 Å³ per formula unit, relative energy 44.5 kJ/mol
   Ge: 3 to 4 N at 1.80–1.99 Å, 1 to 2 O at 1.81–2.01 Å
   N: 3 to 4 Ge at 1.80–1.99 Å
   O: 3 Ge at 1.81–2.01 Å

E) P-3m1, 50.9 Å³ per formula unit, relative energy 31.5 kJ/mol
   Ge: 3 to 6 N at 1.86–2.00 Å, 0 to 3 O at 1.90 Å, 0 to 3 Ge at 2.86 Å
   N: 4 Ge at 1.86–2.00 Å
   O: 3 Ge at 1.90 Å

F) Cc, 64.6 Å³ per formula unit, relative energy 34.3 kJ/mol
   Ge: 1 O at 1.75–1.77 Å, 3 N at 1.82–1.84 Å
   N: 3 Ge at 1.82–1.84 Å
   O: 2 Ge at 1.75–1.77 Å

G) Pc, 57.4 Å³ per formula unit, relative energy 37.5 kJ/mol
   Ge: 0 to 2 O at 1.77–1.79 Å, 2 to 4 N at 1.80–1.86 Å
   N: 3 Ge at 1.80–1.86 Å
   O: 2 Ge at 1.77–1.79 Å

H) Cmc2_1, 63.4 Å³ per formula unit, relative energy 13.3 kJ/mol
   Ge: 0 to 2 O at 1.75 Å, 2 to 4 N at 1.82–1.86 Å
   N: 3 Ge at 1.82–1.86 Å
   O: 2 Ge at 1.75 Å

* * *

## Ge2SbO6 polymorphs (±1.4 kcal/mol)

A) P1, 120.4 Å³ per formula unit, relative energy 9.1 kcal/mol; a = 5.627 Å, b = 6.730 Å, c = 6.850 Å, α = 87.8 °, β = 76.8 °, γ = 72.6 °
   Ge: 4 O at 1.71–1.80 Å
   Sb: 3 to 6 O at 1.94–2.17 Å
   O: 1 to 2 Ge at 1.71–1.80 Å, 0 to 2 Sb at 1.94–2.17 Å
B) P-1, 122.6 Å³ per formula unit, relative energy 0.0 kcal/mol; a = 5.595 Å, b = 9.435 Å, c = 9.564 Å, α = 86.5 °, β = 85.8 °, γ = 77.1 °
   Ge: 4 O at 1.72–1.80 Å
   Sb: 3 to 6 O at 1.94–2.15 Å
   O: 1 to 2 Ge at 1.72–1.80 Å, 0 to 2 Sb at 1.94–2.15 Å

* * *

## Ge3Sb polymorphs (±0.6 kcal/mol)

A) Pm-3m, 83.4 Å³ per formula unit, energy above the lowest 0.6 kcal/mol
   Ge: 4 Sb at 3.09 Å
   Sb: 12 Ge at 3.09 Å

B) Fm-3m, 81.8 Å³ per formula unit, energy above the lowest 0.0 kcal/mol
   Ge: 4 Sb at 2.98 Å
   Sb: 8 Ge at 2.98 Å

* * *

## GeAs polymorphs (±1.3 kJ/mol)

A) I4mm, 39.9 Å³ per formula unit, relative energy 22.4 kJ/mol; a = 3.679 Å, c = 5.895 Å
   Ge (0.500, 0.500, 0.496): 5 As at 2.49–2.64 Å
   As (0.000, 0.000, 0.418): 5 Ge at 2.49–2.64 Å

B) C2/m, 45.7 Å³ per formula unit, relative energy 0.0 kJ/mol; a = 15.592 Å, b = 3.776 Å, c = 9.487 Å, β = 101.1 °
   Ge (0.256, 0.000, 0.713): 1 Ge at 2.44 Å, 3 As at 2.44 Å
   Ge (0.373, 0.000, 0.576): 1 Ge at 2.44 Å, 3 As at 2.45 Å
   Ge (0.432, 0.500, 0.910): 1 Ge at 2.45 Å, 3 As at 2.46–2.48 Å
   As (0.154, 0.500, 0.687): 3 Ge at 2.45 Å
   As (0.469, 0.500, 0.667): 3 Ge at 2.46–2.48 Å
   As (0.340, 0.000, 0.958): 3 Ge at 2.44–2.46 Å

* * *

## GeCN2 polymorphs (±3 kJ/mol)

A) P6_3/mmc, 53.5 Å³ per formula unit, relative energy 61.4 kJ/mol; a = 3.562 Å, c = 9.745 Å
   Ge (0.000, 0.000, 0.000): no near neighbours
   C (0.667, 0.333, 0.250): 2 N at 1.23 Å
   N (0.667, 0.333, 0.124): 1 C at 1.23 Å

B) P2_1/c, 57.8 Å³ per formula unit, relative energy 0.0 kJ/mol; a = 5.170 Å, b = 9.506 Å, c = 5.299 Å, β = 117.5 °
   Ge (0.135, 0.887, 0.831): 3 N at 1.93–2.09 Å
   C (0.507, 0.335, 0.924): 2 N at 1.19–1.26 Å
   N (0.238, 0.807, 0.538): 1 C at 1.26 Å, 2 Ge at 2.01–2.09 Å
   N (0.275, 0.148, 0.412): 1 C at 1.19 Å, 1 Ge at 1.93 Å

C) R-3m, 53.6 Å³ per formula unit, relative energy 61.5 kJ/mol; a = 3.564 Å, c = 14.611 Å
   Ge (0.667, 0.333, 0.333): no near neighbours
   C (0.000, 0.000, 0.500): 2 N at 1.23 Å
   N (0.000, 0.000, 0.584): 1 C at 1.23 Å